Relaxed crystal structure (computed, ±0.7 kcal/mol per atom)

HoFe3B4O12
Space group P3_121 (No. 152), 60 atoms in the conventional cell
Cell: a = 9.486 Å, c = 7.505 Å
Ho ×3; neighbours 10 O at 2.30–3.15 Å
Fe ×6; neighbours 6 O at 1.96–2.06 Å
Fe ×3; neighbours 6 O at 1.96–2.03 Å
B ×3; neighbours 3 O at 1.37 Å
B ×6; neighbours 3 O at 1.36–1.38 Å
B ×3; neighbours 3 O at 1.37 Å
O ×6; neighbours 1 B at 1.37 Å, 1 Fe at 1.96 Å, 1 Ho at 2.31 Å
O ×6; neighbours 1 B at 1.38 Å, 1 Fe at 1.96 Å, 1 Ho at 2.38 Å
O ×6; neighbours 1 B at 1.37 Å, 2 Fe at 2.01 Å
O ×3; neighbours 1 B at 1.37 Å, 2 Fe at 2.03 Å, 2 Ho at 3.15 Å
O ×6; neighbours 1 B at 1.36 Å, 1 Fe at 1.98 Å, 1 Ho at 2.30 Å
O ×6; neighbours 1 B at 1.38 Å, 2 Fe at 2.04–2.06 Å, 1 Ho at 2.77 Å
O ×3; neighbours 1 B at 1.37 Å, 2 Fe at 1.99 Å
Volume 195.0 Å³ per formula unit, formation energy −1161 kcal/mol